Relaxed crystal structures (calculated, ±3 kJ/mol per atom)

### MoWSe2S2
Space group P3m1 (No. 156), 6 atoms in the conventional cell
Cell: a = 3.211 Å, c = 20.118 Å
Mo ×1 at 0.0000 0.0000 0.4581
W ×1 at 0.6667 0.3333 0.1438
Se ×1 at 0.0000 0.0000 0.0596
Se ×1 at 0.0000 0.0000 0.2281
S ×1 at 0.6667 0.3333 0.5347
S ×1 at 0.6667 0.3333 0.3813
Volume 179.7 Å³ per formula unit, formation energy -432 kJ/mol

---

### SiO2
Space group I2_13 (No. 199), 36 atoms in the conventional cell
Cell: a = 8.633 Å
Si ×12 at 0.5000 0.2500 0.7867
O ×24 at 0.8203 0.5916 0.6276
Volume 53.6 Å³ per formula unit, formation energy -871 kJ/mol

---

### CuTe
Space group Pmmn (No. 59), 4 atoms in the conventional cell, origin choice 2
Cell: a = 3.129 Å, b = 4.042 Å, c = 6.931 Å
Cu ×2 at 0.7500 0.7500 0.9551
Te ×2 at 0.7500 0.2500 0.7200
Volume 43.8 Å³ per formula unit, formation energy -25 kJ/mol

---

### LiFe4P3O12
Space group Pccn (No. 56), 80 atoms in the conventional cell
Cell: a = 8.300 Å, b = 13.220 Å, c = 9.992 Å
Li ×4 at 0.7500 0.2500 0.1900
Fe ×8 at 0.0917 0.0484 0.6830
Fe ×8 at 0.4179 0.1539 0.4839
P ×8 at 0.7536 0.0694 0.0727
P ×4 at 0.2500 0.2500 0.7361
O ×8 at 0.1534 0.0268 0.8819
O ×8 at 0.6765 0.0513 0.9380
O ×8 at 0.8710 0.0991 0.6791
O ×8 at 0.6287 0.1593 0.5695
O ×8 at 0.2679 0.1565 0.6433
O ×8 at 0.0996 0.2354 0.8212
Volume 274.1 Å³ per formula unit, formation energy -4144 kJ/mol

* * *

Relaxed crystal structure (±0.9 kcal/mol per atom)

UC3NO8
Space group P2_1/c (No. 14), 52 atoms in the conventional cell
Cell: a = 6.296 Å, b = 14.016 Å, c = 11.064 Å, β = 124.33 °
U ×4 at 0.0392 0.2834 0.6529; neighbours 7 O at 1.76–2.78 Å
C ×4 at 0.5846 0.2139 0.6786; neighbours 2 O at 1.25 Å, 1 C at 1.54 Å
C ×4 at 0.7704 0.1280 0.7340; neighbours 2 O at 1.22–1.29 Å, 1 C at 1.54 Å
C ×4 at 0.7655 0.5237 0.5014; neighbours 2 O at 1.16 Å
N ×4 at 0.0534 0.9830 0.5541; neighbours 1 N at 1.10 Å
O ×4 at 0.8528 0.2470 0.4682; neighbours 1 U at 1.76 Å
O ×4 at 0.2292 0.3277 0.8331; neighbours 1 U at 1.76 Å
O ×4 at 0.7597 0.4524 0.5528; neighbours 1 C at 1.16 Å, 1 U at 2.78 Å
O ×4 at 0.7670 0.5951 0.4496; neighbours 1 C at 1.16 Å, 1 U at 2.69 Å
O ×4 at 0.3833 0.2085 0.6750; neighbours 1 C at 1.25 Å, 1 U at 2.29 Å
O ×4 at 0.9675 0.1452 0.7299; neighbours 1 C at 1.29 Å, 1 U at 2.26 Å
O ×4 at 0.7325 0.0563 0.7811; neighbours 1 C at 1.22 Å
O ×4 at 0.6582 0.2855 0.6436; neighbours 1 C at 1.25 Å, 1 U at 2.34 Å
Volume 201.6 Å³ per formula unit, formation energy -514 kcal/mol